## Crystal structures (computed, from a machine-learned potential, ±0.05 eV per atom)

### K2Ta4O11
Space group R-3c (No. 167), 102 atoms in the conventional cell
Cell: a = 6.256 Å, c = 36.834 Å
K ×12 at 0.0000 0.0000 0.1741; neighbours 10 O at 2.65–3.20 Å
Ta ×6 at 0.3333 0.6667 0.1667; neighbours 6 O at 1.97 Å
Ta ×18 at 0.2989 0.9655 0.0833; neighbours 7 O at 1.95–2.40 Å
O ×36 at 0.2955 0.9010 0.1352; neighbours 2 Ta at 1.95–1.97 Å, 2 K at 2.65–2.69 Å
O ×12 at 0.0000 0.0000 0.0939; neighbours 3 Ta at 2.02 Å, 1 K at 2.96 Å
O ×18 at 0.4188 0.3333 0.0833; neighbours 3 Ta at 2.03–2.40 Å, 2 K at 3.20 Å
Volume 208.1 Å³ per formula unit, formation energy -51.32 eV per formula unit

### Ba3Te
Space group P6_3/mmc (No. 194), 8 atoms in the conventional cell
Cell: a = 7.694 Å, c = 6.148 Å
Ba ×6 at 0.3557 0.1779 0.7500; neighbours 12 Ba at 3.59–5.29 Å, 4 Te at 3.71–3.85 Å
Te ×2 at 0.6667 0.3333 0.2500; neighbours 12 Ba at 3.71–3.85 Å
Volume 157.6 Å³ per formula unit, formation energy -2.61 eV per formula unit

### CsMg7
Space group P-6m2 (No. 187), 8 atoms in the conventional cell
Cell: a = 7.051 Å, c = 5.353 Å
Cs ×1 at 0.6667 0.3333 0.5000; neighbours 12 Mg at 3.52 Å, 2 Cs at 5.35 Å
Mg ×3 at 0.6756 0.8378 0.5000; neighbours 8 Mg at 3.28–3.43 Å, 2 Cs at 3.53 Å
Mg ×3 at 0.8542 0.7085 0.0000; neighbours 6 Mg at 3.08–3.28 Å, 2 Cs at 3.52 Å
Mg ×1 at 0.3333 0.6667 0.0000; neighbours 6 Mg at 3.40 Å
Volume 230.5 Å³ per formula unit, formation energy 2.28 eV per formula unit

### Dy2CO5
Space group Ama2 (No. 40), 32 atoms in the conventional cell
Cell: a = 15.059 Å, b = 6.589 Å, c = 3.887 Å
Dy ×8 at 0.0934 0.6672 0.9913; neighbours 8 O at 2.27–2.63 Å
C ×4 at 0.2500 0.5361 0.3775; neighbours 3 O at 1.27–1.29 Å
O ×8 at 0.5574 0.6682 0.9931; neighbours 4 Dy at 2.27–2.30 Å
O ×8 at 0.3257 0.4930 0.5127; neighbours 1 C at 1.29 Å, 3 Dy at 2.47–2.63 Å
O ×4 at 0.2500 0.6272 0.0903; neighbours 1 C at 1.27 Å, 2 Dy at 2.40 Å
Volume 96.4 Å³ per formula unit, formation energy -24.84 eV per formula unit